Average voltages against K, lowest structures at 0 K (computed, ±0.15 V)

composition without K  step                 K per unit of it  voltage against K metal (V)
FeO4                   K2FeO4 to K3FeO4     2 to 3            2.29
FeO4                   K3FeO4 to K9Fe2O8    3 to 4.5          1.53
FeO4                   K9Fe2O8 to K5FeO4    4.5 to 5          1.32
FePO4                  FePO4 to KFe2P2O8    0 to 0.5          3.45
FePO4                  KFe2P2O8 to KFePO4   0.5 to 1          2.58
FeP2O7                 KFeP2O7 to K2FeP2O7  1 to 2            2.66